Relaxed crystal structures (computed, from a machine-learned potential, ±5 kJ/mol per atom)

### Sn2H2SO5F2
Space group P2_1/c (No. 14), 48 atoms in the conventional cell
Cell: a = 6.955 Å, b = 12.758 Å, c = 7.173 Å, β = 90.86 °
Sn ×4 at 0.8244 0.6756 0.3423; neighbours 2 O at 2.18–2.30 Å, 3 F at 2.26–2.54 Å
Sn ×4 at 0.7364 0.5201 0.8273; neighbours 2 F at 2.11–2.16 Å, 3 O at 2.29–2.71 Å
H ×4 at 0.4391 0.6796 0.4476; neighbours 1 O at 0.99 Å
H ×4 at 0.4465 0.7330 0.2500; neighbours 1 O at 0.98 Å
S ×4 at 0.7412 0.4155 0.2682; neighbours 4 O at 1.46–1.49 Å
O ×4 at 0.7081 0.3178 0.3707; neighbours 1 S at 1.47 Å
O ×4 at 0.5784 0.4338 0.1342; neighbours 1 S at 1.49 Å, 2 Sn at 2.29–2.71 Å
O ×4 at 0.7490 0.5037 0.4037; neighbours 1 S at 1.49 Å, 1 Sn at 2.30 Å
O ×4 at 0.9169 0.4112 0.1603; neighbours 1 S at 1.46 Å, 1 Sn at 2.57 Å
O ×4 at 0.5112 0.6810 0.3302; neighbours 2 H at 0.98 Å, 1 Sn at 2.18 Å
F ×4 at 0.7584 0.8677 0.5424; neighbours 2 Sn at 2.11–2.26 Å
F ×4 at 0.7286 0.8387 0.1602; neighbours 3 Sn at 2.16–2.54 Å
Volume 159.1 Å³ per formula unit, formation energy -1922 kJ/mol

### H5SbO2F6
Space group P1 (No. 1), 28 atoms in the conventional cell
Cell: a = 6.424 Å, b = 7.482 Å, c = 7.904 Å, α = 100.45 °, β = 111.02 °, γ = 113.40 °
Sb ×1 at 0.9627 0.1911 0.7597; neighbours 6 F at 1.87–1.89 Å
Sb ×1 at 0.0417 0.8086 0.2405; neighbours 6 F at 1.87–1.89 Å
H ×1 at 0.3083 0.8654 0.7310; neighbours 1 O at 0.97 Å
H ×1 at 0.6819 0.1275 0.2622; neighbours 1 O at 0.97 Å
H ×1 at 0.3164 0.7177 0.8510; neighbours 1 O at 0.98 Å
H ×1 at 0.6770 0.2732 0.1435; neighbours 1 O at 0.97 Å
H ×1 at 0.6913 0.6219 0.7617; neighbours 1 O at 0.97 Å
H ×1 at 0.2985 0.3746 0.2324; neighbours 1 O at 0.98 Å
H ×1 at 0.4901 0.4992 0.4856; neighbours 1 O at 1.12 Å
H ×1 at 0.5272 0.3764 0.6759; neighbours 1 O at 0.97 Å
H ×1 at 0.4496 0.6241 0.3223; neighbours 1 O at 0.98 Å
H ×1 at 0.4901 0.9879 0.9881; neighbours 1 O at 1.13 Å
O ×1 at 0.5287 0.5018 0.6583; neighbours 2 H at 0.97 Å
O ×1 at 0.4573 0.4997 0.3368; neighbours 3 H at 0.98–1.12 Å
O ×1 at 0.4150 0.8545 0.8481; neighbours 3 H at 0.97–1.13 Å
O ×1 at 0.5756 0.1372 0.1448; neighbours 2 H at 0.97 Å
F ×1 at 0.2741 0.1975 0.8124; neighbours 1 Sb at 1.87 Å
F ×1 at 0.7277 0.7984 0.1838; neighbours 1 Sb at 1.87 Å
F ×1 at 0.6534 0.1888 0.7137; neighbours 1 Sb at 1.88 Å
F ×1 at 0.3547 0.8124 0.2935; neighbours 1 Sb at 1.89 Å
F ×1 at 0.7830 0.8975 0.6548; neighbours 1 Sb at 1.87 Å
F ×1 at 0.2199 0.1021 0.3454; neighbours 1 Sb at 1.87 Å
F ×1 at 0.0204 0.1991 0.0133; neighbours 1 Sb at 1.89 Å
F ×1 at 0.9901 0.7995 0.9887; neighbours 1 Sb at 1.88 Å
F ×1 at 0.9117 0.2019 0.5132; neighbours 1 Sb at 1.88 Å
F ×1 at 0.0909 0.8006 0.4883; neighbours 1 Sb at 1.88 Å
F ×1 at 0.1405 0.4887 0.8670; neighbours 1 Sb at 1.89 Å
F ×1 at 0.8715 0.5120 0.1390; neighbours 1 Sb at 1.89 Å
Volume 150.7 Å³ per formula unit, formation energy -2448 kJ/mol

### H14SiO4F6
Space group P2_1/c (No. 14), 50 atoms in the conventional cell
Cell: a = 5.914 Å, b = 13.446 Å, c = 6.190 Å, β = 112.49 °
Si ×2 at 0.5000 0.5000 0.5000; neighbours 6 F at 1.69 Å
H ×4 at 0.2292 0.0424 0.4720; neighbours 1 O at 0.99 Å
H ×4 at 0.1811 0.0777 0.2075; neighbours 1 O at 0.99 Å
H ×4 at 0.2343 0.1594 0.4279; neighbours 1 O at 1.03 Å
H ×4 at 0.4500 0.2898 0.5646; neighbours 1 O at 0.97 Å
H ×4 at 0.4842 0.1994 0.7314; neighbours 1 O at 0.97 Å
H ×4 at 0.8477 0.1803 0.5926; neighbours 1 H at 0.74 Å
H ×4 at 0.9066 0.1650 0.7172; neighbours 1 H at 0.74 Å
O ×4 at 0.1523 0.0938 0.3517; neighbours 3 H at 0.99–1.03 Å
O ×4 at 0.3632 0.2368 0.6066; neighbours 2 H at 0.97 Å
F ×4 at 0.5961 0.3842 0.4720; neighbours 1 Si at 1.69 Å
F ×4 at 0.7697 0.5472 0.5154; neighbours 1 Si at 1.69 Å
F ×4 at 0.6110 0.4854 0.7932; neighbours 1 Si at 1.69 Å
Volume 227.4 Å³ per formula unit, formation energy -3662 kJ/mol

### ZnSn2H12O6F6
Space group P-1 (No. 2), 27 atoms in the conventional cell
Cell: a = 6.695 Å, b = 6.955 Å, c = 6.971 Å, α = 76.47 °, β = 79.25 °, γ = 72.45 °
Zn ×1 at 0.0000 0.0000 0.0000; neighbours 6 O at 2.07–2.11 Å
Sn ×2 at 0.6574 0.6744 0.6347; neighbours 3 F at 2.05 Å
H ×2 at 0.7392 0.0897 0.7292; neighbours 1 O at 0.98 Å
H ×2 at 0.9183 0.1988 0.6397; neighbours 1 O at 0.98 Å
H ×2 at 0.0972 0.7428 0.7467; neighbours 1 O at 0.98 Å
H ×2 at 0.2187 0.6370 0.9308; neighbours 1 O at 0.98 Å
H ×2 at 0.7503 0.7492 0.0525; neighbours 1 O at 0.98 Å
H ×2 at 0.6463 0.9184 0.1832; neighbours 1 O at 0.98 Å
O ×2 at 0.8305 0.1599 0.7627; neighbours 2 H at 0.98 Å, 1 Zn at 2.08 Å
O ×2 at 0.1761 0.7677 0.8388; neighbours 2 H at 0.98 Å, 1 Zn at 2.11 Å
O ×2 at 0.7813 0.8365 0.1280; neighbours 2 H at 0.98 Å, 1 Zn at 2.07 Å
F ×2 at 0.7075 0.5925 0.9277; neighbours 1 Sn at 2.05 Å
F ×2 at 0.9590 0.7109 0.5796; neighbours 1 Sn at 2.06 Å
F ×2 at 0.5744 0.9694 0.6886; neighbours 1 Sn at 2.06 Å
Volume 298.5 Å³ per formula unit, formation energy -4115 kJ/mol

### SrTiH4O2F6
Space group P2_1/c (No. 14), 56 atoms in the conventional cell
Cell: a = 5.966 Å, b = 9.686 Å, c = 11.708 Å, β = 110.69 °
Sr ×4 at 0.7214 0.3168 0.5492; neighbours 5 F at 2.44–2.50 Å, 3 O at 2.61–2.68 Å
Ti ×4 at 0.3627 0.0359 0.2693; neighbours 6 F at 1.84–1.88 Å
H ×4 at 0.1715 0.3509 0.0534; neighbours 1 O at 0.97 Å
H ×4 at 0.7283 0.6005 0.6757; neighbours 1 O at 0.97 Å
H ×4 at 0.0191 0.3598 0.9159; neighbours 1 O at 0.96 Å
H ×4 at 0.8169 0.6469 0.5724; neighbours 1 O at 0.97 Å
O ×4 at 0.7064 0.5844 0.5907; neighbours 2 H at 0.97 Å, 2 Sr at 2.64–2.68 Å
O ×4 at 0.0540 0.3012 0.9866; neighbours 2 H at 0.96 Å, 1 Sr at 2.61 Å
F ×4 at 0.2277 0.9401 0.1223; neighbours 1 Ti at 1.87 Å, 1 Sr at 2.45 Å
F ×4 at 0.4892 0.1385 0.4103; neighbours 1 Ti at 1.84 Å, 1 Sr at 2.44 Å
F ×4 at 0.3548 0.4344 0.1871; neighbours 1 Ti at 1.86 Å
F ×4 at 0.5047 0.6560 0.3143; neighbours 1 Ti at 1.87 Å, 1 Sr at 2.44 Å
F ×4 at 0.7756 0.0900 0.6571; neighbours 1 Ti at 1.85 Å, 1 Sr at 2.50 Å
F ×4 at 0.9147 0.8544 0.7709; neighbours 1 Ti at 1.88 Å, 1 Sr at 2.46 Å
Volume 158.2 Å³ per formula unit, formation energy -3629 kJ/mol

### Sr5V3H6O6F16
Space group P2_1/c (No. 14), 144 atoms in the conventional cell
Cell: a = 11.125 Å, b = 8.130 Å, c = 19.860 Å, β = 106.99 °
Sr ×4 at 0.8479 0.4132 0.3520; neighbours 7 F at 2.36–3.08 Å, 2 O at 2.66–2.79 Å
Sr ×4 at 0.4897 0.4159 0.3517; neighbours 6 F at 2.40–2.81 Å, 3 O at 2.65–2.75 Å
Sr ×4 at 0.7429 0.0896 0.4827; neighbours 5 F at 2.39–2.88 Å, 4 O at 2.58–2.72 Å
Sr ×4 at 0.1541 0.6511 0.3250; neighbours 11 F at 2.48–3.01 Å
Sr ×4 at 0.8380 0.6656 0.1718; neighbours 12 F at 2.49–3.01 Å
V ×4 at 0.8974 0.9159 0.3267; neighbours 1 O at 1.61 Å, 5 F at 1.93–2.10 Å
V ×4 at 0.4261 0.9156 0.3430; neighbours 1 O at 1.61 Å, 5 F at 1.89–2.13 Å
V ×4 at 0.2385 0.4200 0.4778; neighbours 1 O at 1.61 Å, 5 F at 1.90–2.08 Å
H ×4 at 0.6665 0.7239 0.3553; neighbours 1 O at 0.97 Å
H ×4 at 0.6278 0.6562 0.2793; neighbours 1 O at 0.97 Å
H ×4 at 0.9826 0.3132 0.5017; neighbours 1 O at 0.97 Å
H ×4 at 0.0245 0.1717 0.4657; neighbours 1 O at 0.97 Å
H ×4 at 0.4516 0.1387 0.4538; neighbours 1 O at 0.97 Å
H ×4 at 0.5013 0.2805 0.5054; neighbours 1 O at 0.97 Å
O ×4 at 0.6568 0.6232 0.3285; neighbours 2 H at 0.97 Å, 2 Sr at 2.65 Å
O ×4 at 0.9488 0.2203 0.4714; neighbours 2 H at 0.97 Å, 2 Sr at 2.59–2.79 Å
O ×4 at 0.5193 0.2184 0.4679; neighbours 2 H at 0.97 Å, 2 Sr at 2.64–2.75 Å
O ×4 at 0.8341 0.9216 0.3897; neighbours 1 V at 1.61 Å, 1 Sr at 2.72 Å
O ×4 at 0.5647 0.9227 0.3983; neighbours 1 V at 1.61 Å, 1 Sr at 2.58 Å
O ×4 at 0.3760 0.4185 0.5346; neighbours 1 V at 1.61 Å, 1 Sr at 2.68 Å
F ×4 at 0.6873 0.2722 0.3840; neighbours 3 Sr at 2.36–2.40 Å
F ×4 at 0.0760 0.4285 0.3934; neighbours 1 V at 2.08 Å, 3 Sr at 2.43–2.81 Å
F ×4 at 0.9221 0.1501 0.3129; neighbours 1 V at 1.95 Å, 3 Sr at 2.50–2.62 Å
F ×4 at 0.3941 0.1442 0.3135; neighbours 1 V at 1.95 Å, 2 Sr at 2.47–2.69 Å
F ×4 at 0.2969 0.3929 0.3939; neighbours 1 V at 1.97 Å, 3 Sr at 2.49–2.74 Å
F ×4 at 0.2277 0.6516 0.4556; neighbours 1 V at 1.93 Å, 2 Sr at 2.41–2.48 Å
F ×4 at 0.1954 0.1871 0.4662; neighbours 1 V at 1.95 Å, 2 Sr at 2.48–2.66 Å
F ×4 at 0.9120 0.6814 0.3094; neighbours 1 V at 1.95 Å, 3 Sr at 2.52–2.63 Å
F ×4 at 0.0756 0.9121 0.3799; neighbours 1 V at 1.96 Å, 3 Sr at 2.61–2.88 Å
F ×4 at 0.9804 0.9142 0.2444; neighbours 1 V at 2.10 Å, 5 Sr at 2.58–3.08 Å
F ×4 at 0.7526 0.9250 0.2445; neighbours 1 V at 1.93 Å, 3 Sr at 2.68–2.87 Å
F ×4 at 0.2357 0.9062 0.2794; neighbours 1 V at 2.13 Å, 3 Sr at 2.50–2.55 Å
F ×4 at 0.3348 0.9822 0.4105; neighbours 1 V at 1.98 Å, 2 Sr at 2.58–2.60 Å
F ×4 at 0.3864 0.6877 0.3535; neighbours 1 V at 1.93 Å, 2 Sr at 2.50 Å
F ×4 at 0.4665 0.8674 0.2593; neighbours 1 V at 1.89 Å, 1 Sr at 2.42 Å
F ×4 at 0.1321 0.4432 0.5369; neighbours 1 V at 1.90 Å, 1 Sr at 2.45 Å
Volume 429.5 Å³ per formula unit, formation energy -10541 kJ/mol